# Crystal structures (calculated, ±1.2 kcal/mol per atom)

### PrPt2Si2
Space group I4/mmm (No. 139), 10 atoms in the conventional cell
Cell: a = 4.179 Å, c = 9.974 Å
Pr ×2 at 0.0000 0.0000 0.0000
Si ×4 at 0.5000 0.5000 0.8801
Pt ×4 at 0.0000 0.5000 0.7500
Volume 87.1 Å³ per formula unit, formation energy -120 kcal/mol
Same arrangement of atoms: ErFe2Si2, SmRu2Si2, CeNi2Si2, UCo2Si2

### Y2Fe14Ga3
Space group P6_3/mmc (No. 194), 38 atoms in the conventional cell
Cell: a = 8.562 Å, c = 8.292 Å
Y ×2 at 0.0000 0.0000 0.7500
Y ×2 at 0.6667 0.3333 0.2500
Ga ×6 at 0.5000 0.0000 0.0000
Fe ×4 at 0.6667 0.3333 0.8895
Fe ×12 at 0.3633 0.0408 0.7500
Fe ×12 at 0.8355 0.6711 0.0189
Volume 263.2 Å³ per formula unit, formation energy -41 kcal/mol
Same arrangement of atoms: Er2Fe14Si3, Ho2Co14Al3, Tm2Fe14Ga3

### NaLiH4Si2O7
Space group C2/c (No. 15), 60 atoms in the conventional cell
Cell: a = 14.306 Å, b = 8.264 Å, c = 5.018 Å, β = 97.25 °
Na ×4 at 0.0000 0.1429 0.7500
Li ×4 at 0.0000 0.5080 0.7500
Si ×8 at 0.8138 0.5977 0.9403
H ×8 at 0.6563 0.3978 0.9751
H ×8 at 0.0845 0.8070 0.7706
O ×8 at 0.9239 0.6300 0.9873
O ×8 at 0.7801 0.5494 0.6258
O ×4 at 0.7500 0.7500 0.0000
O ×8 at 0.0901 0.8931 0.9036
Volume 147.1 Å³ per formula unit, formation energy -764 kcal/mol

### Mg2Sm3VS8
Space group R-3m (No. 166), 42 atoms in the conventional cell
Cell: a = 7.831 Å, c = 18.771 Å
Sm ×9 at 0.3333 0.1667 0.6667
Mg ×6 at 0.0000 0.0000 0.8755
V ×3 at 0.0000 0.0000 0.5000
S ×18 at 0.3574 0.1787 0.9099
S ×6 at 0.6667 0.3333 0.5860
Volume 332.2 Å³ per formula unit, formation energy -596 kcal/mol
Same arrangement of atoms: Mg2Mn3VS8, Mg2Ga3MoS8, Mg2Ni3TiS8, Li2Co3TiO8